Relaxed crystal structures (computed, ±1.2 kcal/mol per atom)

ZnW2O4
Space group Pnma (No. 62), 28 atoms in the conventional cell
Cell: a = 9.729 Å, b = 2.755 Å, c = 10.473 Å
Zn ×4 at 0.7477 0.7500 0.3134; neighbours 7 O at 2.14–2.23 Å
W ×4 at 0.9194 0.2500 0.0758; neighbours 6 O at 2.04–2.22 Å, 4 W at 2.62–2.75 Å
W ×4 at 0.0406 0.7500 0.4006; neighbours 6 O at 2.07–2.18 Å, 4 W at 2.62–2.75 Å
O ×4 at 0.3787 0.2500 0.0834; neighbours 3 W at 2.07–2.10 Å, 2 Zn at 2.17 Å
O ×4 at 0.5511 0.2500 0.7195; neighbours 3 W at 2.06–2.10 Å, 1 Zn at 2.19 Å
O ×4 at 0.1288 0.2500 0.0755; neighbours 3 W at 2.04–2.15 Å, 2 Zn at 2.14 Å
O ×4 at 0.2947 0.7500 0.8500; neighbours 3 W at 2.18–2.22 Å, 2 Zn at 2.23 Å
Volume 70.2 Å³ per formula unit, formation energy -254 kcal/mol

Ba2CaI6
Space group P2_1/c (No. 14), 36 atoms in the conventional cell
Cell: a = 8.197 Å, b = 7.963 Å, c = 24.580 Å, β = 94.38 °
Ba ×4 at 0.7839 0.6487 0.7348; neighbours 7 I at 3.37–3.54 Å
Ba ×4 at 0.7127 0.0482 0.9176; neighbours 8 I at 3.42–3.71 Å
Ca ×4 at 0.8533 0.0519 0.5809; neighbours 6 I at 3.05–3.21 Å
I ×4 at 0.0208 0.8495 0.8425; neighbours 1 Ca at 3.15 Å, 3 Ba at 3.51–3.61 Å
I ×4 at 0.9057 0.3503 0.8336; neighbours 1 Ca at 3.20 Å, 3 Ba at 3.49–3.61 Å
I ×4 at 0.9358 0.7476 0.0041; neighbours 2 Ca at 3.15–3.21 Å, 2 Ba at 3.60–3.71 Å
I ×4 at 0.5760 0.2750 0.5326; neighbours 1 Ca at 3.05 Å, 2 Ba at 3.42–3.50 Å
I ×4 at 0.5796 0.8494 0.6291; neighbours 1 Ca at 3.07 Å, 2 Ba at 3.38–3.52 Å
I ×4 at 0.4857 0.3666 0.6961; neighbours 3 Ba at 3.37–3.44 Å
Volume 399.9 Å³ per formula unit, formation energy -411 kcal/mol

KTh2P3O12
Space group C2/c (No. 15), 72 atoms in the conventional cell
Cell: a = 17.562 Å, b = 6.828 Å, c = 8.083 Å, β = 101.83 °
K ×4 at 0.5000 0.1003 0.7500; neighbours 10 O at 2.74–3.49 Å
Th ×8 at 0.3461 0.4076 0.9663; neighbours 9 O at 2.34–2.60 Å
P ×8 at 0.1898 0.4124 0.6844; neighbours 4 O at 1.51–1.56 Å
P ×4 at 0.0000 0.1010 0.7500; neighbours 4 O at 1.53–1.55 Å
O ×8 at 0.4281 0.4709 0.7533; neighbours 1 P at 1.55 Å, 2 Th at 2.50–2.60 Å, 1 K at 2.83 Å
O ×8 at 0.0254 0.2224 0.9104; neighbours 1 P at 1.53 Å, 1 Th at 2.44 Å, 2 K at 2.88–3.12 Å
O ×8 at 0.2751 0.4530 0.6702; neighbours 1 P at 1.55 Å, 2 Th at 2.45–2.48 Å
O ×8 at 0.1415 0.5978 0.6581; neighbours 1 P at 1.52 Å, 1 Th at 2.37 Å, 1 K at 2.74 Å
O ×8 at 0.2026 0.3481 0.8728; neighbours 1 P at 1.56 Å, 2 Th at 2.43–2.51 Å
O ×8 at 0.1534 0.2475 0.5699; neighbours 1 P at 1.51 Å, 1 Th at 2.34 Å, 1 K at 3.49 Å
Volume 237.2 Å³ per formula unit, formation energy -1351 kcal/mol

Ce3Pd3Bi4
Space group I-43d (No. 220), 40 atoms in the conventional cell
Cell: a = 9.959 Å
Ce ×12 at 0.5000 0.2500 0.1250; neighbours 4 Pd at 3.05 Å, 8 Bi at 3.43–3.46 Å, 8 Ce at 4.66 Å
Bi ×16 at 0.5846 0.9154 0.0846; neighbours 3 Pd at 2.79 Å, 6 Ce at 3.43–3.46 Å
Pd ×12 at 0.3750 0.0000 0.2500; neighbours 4 Bi at 2.79 Å, 4 Ce at 3.05 Å
Volume 246.9 Å³ per formula unit, formation energy -231 kcal/mol

LiV3OF11
Space group Pc (No. 7), 32 atoms in the conventional cell
Cell: a = 14.406 Å, b = 5.071 Å, c = 5.268 Å, β = 99.87 °
Li ×2 at 0.7719 0.3051 0.9893; neighbours 4 F at 1.85–2.11 Å, 2 O at 2.30–2.49 Å
V ×2 at 0.6522 0.7750 0.8757; neighbours 2 O at 1.67–2.01 Å, 4 F at 1.74–2.13 Å
V ×2 at 0.0119 0.2507 0.9891; neighbours 6 F at 1.69–1.93 Å
V ×2 at 0.3320 0.2497 0.6630; neighbours 6 F at 1.70–1.92 Å
O ×2 at 0.6879 0.0684 0.6552; neighbours 2 V at 1.67–2.01 Å, 2 Li at 2.30–2.49 Å
F ×2 at 0.3575 0.0590 0.9797; neighbours 2 V at 1.91 Å
F ×2 at 0.0361 0.9422 0.8060; neighbours 2 V at 1.90 Å
F ×2 at 0.3022 0.5582 0.8456; neighbours 2 V at 1.92 Å
F ×2 at 0.8917 0.1585 0.9575; neighbours 1 V at 1.77 Å, 1 Li at 1.91 Å
F ×2 at 0.2142 0.1548 0.6271; neighbours 1 V at 1.74 Å
F ×2 at 0.5324 0.8403 0.7862; neighbours 1 V at 1.74 Å
F ×2 at 0.4463 0.3497 0.6974; neighbours 1 V at 1.70 Å
F ×2 at 0.1251 0.6455 0.5264; neighbours 1 V at 1.69 Å
F ×2 at 0.7774 0.6368 0.8471; neighbours 2 Li at 1.85–1.90 Å, 1 V at 1.96 Å
F ×2 at 0.6350 0.5657 0.5208; neighbours 2 V at 1.92–2.13 Å, 1 Li at 2.11 Å
F ×2 at 0.9810 0.4417 0.6729; neighbours 2 V at 1.91–1.93 Å
Volume 189.6 Å³ per formula unit, formation energy -1059 kcal/mol

OsPTe
Space group P2_1/c (No. 14), 12 atoms in the conventional cell
Cell: a = 6.163 Å, b = 6.158 Å, c = 6.294 Å, β = 112.76 °
Te ×4 at 0.1675 0.8751 0.8049; neighbours 1 P at 2.57 Å, 3 Os at 2.57–2.60 Å
P ×4 at 0.3607 0.1337 0.6094; neighbours 3 Os at 2.42 Å, 1 Te at 2.57 Å
Os ×4 at 0.2474 0.4819 0.7128; neighbours 3 P at 2.42 Å, 3 Te at 2.57–2.60 Å, 1 Os at 3.19 Å
Volume 55.1 Å³ per formula unit, formation energy -13 kcal/mol

CaAl2Si2Cl2O8
Space group Cm (No. 8), 90 atoms in the conventional cell
Cell: a = 12.932 Å, b = 13.513 Å, c = 9.301 Å, β = 100.28 °
Ca ×2 at 0.2010 0.0000 0.2642; neighbours 5 O at 2.36–2.68 Å, 3 Cl at 2.96 Å
Ca ×2 at 0.7759 0.0000 0.7338; neighbours 5 O at 2.37–2.98 Å, 3 Cl at 2.73–2.80 Å
Ca ×2 at 0.0232 0.0000 0.9916; neighbours 8 O at 2.31–2.95 Å
Al ×4 at 0.2277 0.8799 0.8884; neighbours 4 O at 1.70–1.84 Å
Al ×4 at 0.6222 0.7093 0.1145; neighbours 4 O at 1.71–1.80 Å
Al ×4 at 0.4918 0.6186 0.3125; neighbours 4 O at 1.72–1.79 Å
Si ×4 at 0.7776 0.1138 0.0953; neighbours 4 O at 1.58–1.71 Å
Si ×4 at 0.3940 0.2954 0.8884; neighbours 4 O at 1.57–1.68 Å
Si ×4 at 0.5006 0.3880 0.6657; neighbours 4 O at 1.56–1.70 Å
Cl ×2 at 0.4344 0.0000 0.3253; neighbours 1 Ca at 2.97 Å
Cl ×4 at 0.3441 0.0956 0.5093; neighbours 1 Ca at 2.96 Å
Cl ×2 at 0.5649 0.0000 0.7652; neighbours 1 Ca at 2.80 Å
Cl ×4 at 0.6304 0.8654 0.6073; neighbours 1 Ca at 2.73 Å
O ×2 at 0.2719 0.0000 0.8297; neighbours 2 Al at 1.84 Å
O ×4 at 0.6076 0.6746 0.2865; neighbours 2 Al at 1.71–1.73 Å, 1 Ca at 2.68 Å
O ×2 at 0.7475 0.0000 0.1201; neighbours 2 Si at 1.61 Å
O ×4 at 0.4097 0.3220 0.7223; neighbours 2 Si at 1.63 Å, 1 Ca at 2.98 Å
O ×2 at 0.0163 0.0000 0.2385; neighbours 2 Al at 1.79 Å, 2 Ca at 2.31–2.36 Å
O ×4 at 0.1871 0.8968 0.0554; neighbours 2 Al at 1.74–1.80 Å, 2 Ca at 2.37–2.52 Å
O ×2 at 0.9626 0.0000 0.7223; neighbours 2 Si at 1.70 Å, 2 Ca at 2.44–2.49 Å
O ×4 at 0.8228 0.1094 0.9336; neighbours 2 Si at 1.68–1.71 Å, 2 Ca at 2.37–2.95 Å
O ×4 at 0.4864 0.6133 0.4960; neighbours 1 Si at 1.56 Å, 1 Al at 1.72 Å
O ×4 at 0.6762 0.1817 0.0716; neighbours 1 Si at 1.58 Å, 1 Al at 1.71 Å
O ×4 at 0.3338 0.8053 0.8925; neighbours 1 Si at 1.57 Å, 1 Al at 1.70 Å
O ×4 at 0.5031 0.6877 0.9943; neighbours 1 Si at 1.59 Å, 1 Al at 1.76 Å, 1 Ca at 2.55 Å
O ×4 at 0.3702 0.3447 0.2158; neighbours 1 Si at 1.59 Å, 1 Al at 1.74 Å
O ×4 at 0.6165 0.6275 0.7552; neighbours 1 Si at 1.59 Å, 1 Al at 1.72 Å
Volume 266.5 Å³ per formula unit, formation energy -934 kcal/mol

MgPb4Ti2WO12
Space group I4/mmm (No. 139), 40 atoms in the conventional cell
Cell: a = 5.570 Å, c = 15.806 Å
Mg ×2 at 0.0000 0.0000 0.5000; neighbours 6 O at 2.04 Å
Ti ×4 at 0.5000 0.5000 0.2435; neighbours 6 O at 1.81–2.11 Å
Pb ×8 at 0.5000 0.0000 0.1273; neighbours 12 O at 2.76–2.82 Å
W ×2 at 0.0000 0.0000 0.0000; neighbours 6 O at 1.90–1.95 Å
O ×8 at 0.2500 0.2500 0.2500; neighbours 2 Ti at 1.97 Å, 4 Pb at 2.76 Å
O ×8 at 0.2591 0.2591 0.5000; neighbours 1 W at 1.90 Å, 1 Mg at 2.04 Å, 4 Pb at 2.82 Å
O ×4 at 0.5000 0.5000 0.1291; neighbours 1 Ti at 1.81 Å, 1 Mg at 2.04 Å, 4 Pb at 2.79 Å
O ×4 at 0.5000 0.5000 0.3768; neighbours 1 W at 1.95 Å, 1 Ti at 2.11 Å, 4 Pb at 2.79 Å
Volume 245.2 Å³ per formula unit, formation energy -1026 kcal/mol

---

Relaxed crystal structures (±0.03 eV/atom)

### Sc19Ru4Br28
Space group R3m (No. 160), 153 atoms in the conventional cell
Cell: a = 15.426 Å, c = 19.114 Å
Sc ×9 at 0.8600 0.9300 0.8118; neighbours 5 Br at 2.66–2.99 Å
Sc ×9 at 0.3703 0.1852 0.3008; neighbours 5 Br at 2.76–3.02 Å
Sc ×18 at 0.4409 0.1135 0.4423; neighbours 5 Br at 2.77–2.99 Å
Sc ×3 at 0.0000 0.0000 0.1359; neighbours 3 Br at 2.85 Å
Sc ×9 at 0.5163 0.7582 0.6212; neighbours 3 Br at 2.87 Å
Sc ×9 at 0.1579 0.0790 0.4598; neighbours 6 Br at 2.63–2.79 Å
Ru ×3 at 0.0000 0.0000 0.9023; neighbours 3 Ru at 3.07 Å
Ru ×9 at 0.5333 0.2667 0.3667; neighbours 3 Ru at 3.07 Å
Br ×9 at 0.6854 0.8427 0.7135; neighbours 4 Sc at 2.78–2.99 Å
Br ×9 at 0.1781 0.0891 0.2180; neighbours 4 Sc at 2.80–3.02 Å
Br ×18 at 0.3390 0.9341 0.5355; neighbours 4 Sc at 2.76–2.99 Å
Br ×3 at 0.0000 0.0000 0.3702; neighbours 3 Sc at 2.72 Å
Br ×9 at 0.8312 0.9156 0.5362; neighbours 2 Sc at 2.63 Å
Br ×9 at 0.1655 0.0828 0.7238; neighbours 2 Sc at 2.66 Å
Br ×9 at 0.3371 0.1685 0.5334; neighbours 3 Sc at 2.77 Å
Br ×18 at 0.2573 0.2478 0.3752; neighbours 3 Sc at 2.77 Å
Volume 1313.1 Å³ per formula unit, formation energy -1.569 eV/atom

### BaPdO5
Space group P2/c (No. 13), 14 atoms in the conventional cell
Cell: a = 4.718 Å, b = 5.761 Å, c = 8.183 Å, β = 114.01 °
Ba ×2 at 0.5000 0.4420 0.7500; neighbours 12 O at 2.71–3.13 Å
Pd ×2 at 0.0000 0.0000 0.0000; neighbours 4 O at 1.83–2.02 Å
O ×4 at 0.8593 0.2734 0.5534; neighbours 1 Pd at 1.83 Å, 3 Ba at 2.88–2.95 Å
O ×4 at 0.7715 0.1856 0.1184; neighbours 1 O at 1.43 Å, 1 Pd at 2.02 Å, 2 Ba at 2.92–3.13 Å
O ×2 at 0.0000 0.6720 0.7500; neighbours 2 O at 1.43 Å, 2 Ba at 2.71 Å
Volume 101.6 Å³ per formula unit, formation energy -0.802 eV/atom

### Cr5O7
Space group P2_1/m (No. 11), 24 atoms in the conventional cell
Cell: a = 2.948 Å, b = 17.521 Å, c = 5.088 Å, β = 104.05 °
Cr ×4 at 0.7796 0.4224 0.0402; neighbours 6 O at 1.87–2.13 Å
Cr ×2 at 0.5000 0.5000 0.5000; neighbours 6 O at 2.02–2.30 Å
Cr ×4 at 0.9245 0.8405 0.4200; neighbours 6 O at 1.78–2.44 Å
O ×4 at 0.1848 0.0352 0.8012; neighbours 6 Cr at 2.02–2.44 Å
O ×4 at 0.6773 0.1654 0.8234; neighbours 3 Cr at 1.87–1.90 Å
O ×4 at 0.4007 0.1017 0.3059; neighbours 5 Cr at 2.00–2.36 Å
O ×2 at 0.9996 0.2500 0.4172; neighbours 2 Cr at 1.78 Å
Volume 127.5 Å³ per formula unit, formation energy -1.961 eV/atom